# Relaxed crystal structures (computed, ±5 kJ/mol per atom)

SmU2Se5
Space group Pnma (No. 62), 32 atoms in the conventional cell
Cell: a = 12.367 Å, b = 8.284 Å, c = 7.697 Å
Sm ×4 at 0.5067 0.7500 0.5783; neighbours 8 Se at 2.79–3.81 Å
U ×8 at 0.8197 0.5011 0.5156; neighbours 8 Se at 2.89–3.14 Å
Se ×4 at 0.7837 0.7500 0.7960; neighbours 2 Sm at 2.92–3.81 Å, 4 U at 2.97–3.02 Å
Se ×4 at 0.6829 0.7500 0.3211; neighbours 1 Sm at 2.94 Å, 4 U at 3.06–3.14 Å
Se ×4 at 0.5002 0.7500 0.9669; neighbours 1 Sm at 2.99 Å, 4 U at 3.04–3.07 Å
Se ×8 at 0.6052 0.0432 0.6632; neighbours 2 Sm at 2.79–2.88 Å, 2 U at 2.89–2.91 Å
Volume 197.1 Å³ per formula unit, formation energy -1371 kJ/mol

Ba2MgCu2Tb2Ti2O11
Space group Cm (No. 8), 40 atoms in the conventional cell
Cell: a = 34.865 Å, b = 3.929 Å, c = 3.812 Å, β = 95.17 °
Ba ×2 at 0.7736 0.0000 0.5044; neighbours 12 O at 2.80–3.44 Å
Ba ×2 at 0.0740 0.5000 0.3314; neighbours 7 O at 2.58–3.21 Å
Tb ×2 at 0.6736 0.0000 0.4216; neighbours 8 O at 2.38–2.45 Å
Tb ×2 at 0.8948 0.0000 0.5540; neighbours 9 O at 2.24–3.13 Å
Mg ×2 at 0.0015 0.0000 0.6456; neighbours 5 O at 2.02–2.24 Å
Ti ×2 at 0.8444 0.5000 0.0477; neighbours 6 O at 1.78–2.26 Å
Ti ×2 at 0.9627 0.5000 0.0755; neighbours 5 O at 1.93–2.25 Å
Cu ×2 at 0.7157 0.5000 0.9562; neighbours 4 O at 1.91–1.97 Å
Cu ×2 at 0.1312 0.0000 0.8859; neighbours 4 O at 1.91–1.97 Å
O ×2 at 0.9088 0.5000 0.1923; neighbours 2 Ti at 1.97–2.26 Å, 4 Tb at 2.47–3.13 Å
O ×2 at 0.8534 0.5000 0.5625; neighbours 2 Ti at 1.90–1.96 Å, 2 Tb at 2.44 Å, 2 Ba at 3.40 Å
O ×2 at 0.8534 0.0000 0.0346; neighbours 2 Ti at 1.99 Å, 2 Tb at 2.34–2.43 Å, 2 Ba at 3.29–3.44 Å
O ×2 at 0.9873 0.5000 0.5510; neighbours 2 Ti at 1.93–2.25 Å, 2 Mg at 2.05 Å, 1 Ba at 3.21 Å
O ×2 at 0.9506 0.0000 0.8967; neighbours 1 Mg at 2.09 Å, 2 Ti at 2.11 Å, 1 Tb at 2.24 Å
O ×2 at 0.7933 0.5000 0.0212; neighbours 1 Ti at 1.78 Å, 4 Ba at 2.82 Å
O ×2 at 0.0290 0.0000 0.1356; neighbours 2 Mg at 2.02–2.24 Å, 2 Ba at 2.58 Å
O ×2 at 0.7157 0.5000 0.4563; neighbours 2 Cu at 1.91 Å, 2 Tb at 2.45 Å, 2 Ba at 2.81 Å
O ×2 at 0.7146 0.0000 0.9552; neighbours 2 Cu at 1.97 Å, 2 Tb at 2.38 Å, 2 Ba at 2.80 Å
O ×2 at 0.1327 0.0000 0.3873; neighbours 2 Cu at 1.91 Å, 2 Tb at 2.42 Å, 2 Ba at 2.83 Å
O ×2 at 0.1293 0.5000 0.8850; neighbours 2 Cu at 1.97 Å, 2 Tb at 2.45 Å, 2 Ba at 2.68–2.73 Å
Volume 260.0 Å³ per formula unit, formation energy -5405 kJ/mol

Ba3NiO4
Space group R-3c (No. 167), 48 atoms in the conventional cell
Cell: a = 7.819 Å, c = 16.473 Å
Ba ×18 at 0.6667 0.9172 0.5833; neighbours 7 O at 2.72–2.84 Å
Ni ×6 at 0.3333 0.6667 0.9167; neighbours 3 O at 1.83 Å
O ×18 at 0.3333 0.9004 0.9167; neighbours 1 Ni at 1.83 Å, 5 Ba at 2.74–2.84 Å
O ×6 at 0.6667 0.3333 0.8333; neighbours 6 Ba at 2.72 Å
Volume 145.4 Å³ per formula unit, formation energy -1902 kJ/mol

YRe4Si2
Space group P4_2/mnm (No. 136), 14 atoms in the conventional cell
Cell: a = 7.362 Å, c = 4.093 Å
Y ×2 at 0.0000 0.0000 0.0000; neighbours 6 Si at 2.99–3.03 Å, 12 Re at 3.21–3.32 Å, 2 Y at 4.09 Å
Re ×8 at 0.4064 0.1574 0.0000; neighbours 3 Si at 2.44–2.54 Å, 6 Re at 2.59–2.80 Å, 3 Y at 3.21–3.32 Å
Si ×4 at 0.2910 0.7090 0.0000; neighbours 6 Re at 2.44–2.54 Å, 3 Y at 2.99–3.03 Å
Volume 110.9 Å³ per formula unit, formation energy -314 kJ/mol

MgCo6O8F4
Space group P1 (No. 1), 19 atoms in the conventional cell
Cell: a = 4.880 Å, b = 5.520 Å, c = 7.421 Å, α = 82.73 °, β = 82.57 °, γ = 80.76 °
Mg ×1 at 0.0201 0.9747 0.4881; neighbours 3 F at 1.91–2.07 Å, 3 O at 1.93–2.04 Å
Co ×1 at 0.5328 0.5286 0.0153; neighbours 5 O at 1.86–1.97 Å
Co ×1 at 0.5129 0.1796 0.3362; neighbours 5 O at 1.84–2.15 Å, 1 F at 2.25 Å
Co ×1 at 0.5006 0.8311 0.6758; neighbours 4 O at 1.84–1.93 Å, 2 F at 2.13–2.21 Å
Co ×1 at 0.0001 0.3568 0.6725; neighbours 3 O at 1.80–1.99 Å, 3 F at 1.92–2.14 Å
Co ×1 at 0.9246 0.5872 0.2973; neighbours 4 O at 1.78–2.00 Å
Co ×1 at 0.9931 0.9924 0.0045; neighbours 3 O at 1.86–1.89 Å, 3 F at 1.96–2.12 Å
O ×1 at 0.8238 0.3299 0.4500; neighbours 3 Co at 1.79–2.15 Å, 1 Mg at 2.04 Å
O ×1 at 0.8109 0.7133 0.0824; neighbours 3 Co at 1.78–1.97 Å
O ×1 at 0.6906 0.5357 0.7726; neighbours 3 Co at 1.80–1.86 Å
O ×1 at 0.6984 0.2116 0.1041; neighbours 3 Co at 1.84–1.88 Å
O ×1 at 0.6938 0.8534 0.4334; neighbours 3 Co at 1.92–2.00 Å, 1 Mg at 1.93 Å
O ×1 at 0.3076 0.1373 0.5698; neighbours 3 Co at 1.89–1.93 Å, 1 Mg at 1.98 Å
O ×1 at 0.3157 0.4788 0.2387; neighbours 3 Co at 1.86–1.92 Å
O ×1 at 0.3162 0.8043 0.9085; neighbours 3 Co at 1.84–1.86 Å
F ×1 at 0.8314 0.0190 0.7500; neighbours 1 Mg at 2.07 Å, 3 Co at 2.12–2.21 Å
F ×1 at 0.1927 0.9879 0.2410; neighbours 1 Mg at 1.91 Å, 2 Co at 2.11–2.25 Å
F ×1 at 0.1594 0.2873 0.8998; neighbours 2 Co at 1.92–1.96 Å
F ×1 at 0.1963 0.6551 0.5825; neighbours 1 Mg at 1.92 Å, 2 Co at 2.03–2.13 Å
Volume 194.5 Å³ per formula unit, formation energy -2842 kJ/mol

Li5Mn3O8
Space group C2/m (No. 12), 32 atoms in the conventional cell
Cell: a = 9.570 Å, b = 2.814 Å, c = 10.145 Å, β = 98.60 °
Li ×4 at 0.2599 0.5000 0.8897; neighbours 6 O at 1.98–2.18 Å
Li ×4 at 0.2357 0.5000 0.3577; neighbours 6 O at 1.97–2.47 Å
Li ×2 at 0.0000 0.5000 0.0000; neighbours 6 O at 2.03–2.06 Å
Mn ×4 at 0.0179 0.0000 0.7668; neighbours 6 O at 1.76–2.13 Å, 2 Mn at 2.81 Å
Mn ×2 at 0.5000 0.0000 0.5000; neighbours 6 O at 1.93–2.18 Å, 2 Mn at 2.81 Å
O ×4 at 0.1259 0.5000 0.6975; neighbours 3 Mn at 1.94–2.18 Å, 3 Li at 2.07–2.17 Å
O ×4 at 0.1239 0.0000 0.9248; neighbours 1 Mn at 1.76 Å, 5 Li at 1.98–2.06 Å
O ×4 at 0.1000 0.5000 0.1909; neighbours 2 Mn at 1.89 Å, 4 Li at 1.97–2.18 Å
O ×4 at 0.1033 0.0000 0.4274; neighbours 3 Mn at 1.93–2.13 Å, 3 Li at 2.09–2.47 Å
Volume 135.1 Å³ per formula unit, formation energy -3335 kJ/mol

CaTi2O5
Space group Cmcm (No. 63), 32 atoms in the conventional cell
Cell: a = 3.771 Å, b = 10.990 Å, c = 11.393 Å
Ca ×4 at 0.0000 0.4022 0.2500; neighbours 6 O at 2.25–2.51 Å
Ti ×8 at 0.5000 0.2061 0.0969; neighbours 5 O at 1.67–2.00 Å
O ×4 at 0.0000 0.2132 0.7500; neighbours 2 Ti at 1.96 Å, 2 Ca at 2.27 Å
O ×8 at 0.5000 0.2378 0.5762; neighbours 3 Ti at 2.00 Å, 1 Ca at 2.51 Å
O ×8 at 0.5000 0.0562 0.1198; neighbours 1 Ti at 1.67 Å, 1 Ca at 2.25 Å
Volume 118.0 Å³ per formula unit, formation energy -2537 kJ/mol

Rb
Space group Immm (No. 71), 2 atoms in the conventional cell
Cell: a = 5.479 Å, b = 5.565 Å, c = 5.599 Å
Rb ×2 at 0.0000 0.0000 0.5000; neighbours 10 Rb at 4.80–5.48 Å
Volume 85.4 Å³ per formula unit, formation energy 0 kJ/mol

---

# UNiSn polymorphs (±7 meV/atom)

A) F-43m, 64.1 Å³ per formula unit, relative energy 0 meV/atom; a = 6.353 Å
   U (0.500, 0.000, 0.500): 4 Ni at 2.75 Å, 6 Sn at 3.18 Å, 12 U at 4.49 Å
   Ni (0.750, 0.750, 0.250): 4 Sn at 2.75 Å, 4 U at 2.75 Å
   Sn (0.500, 0.000, 0.000): 4 Ni at 2.75 Å, 6 U at 3.18 Å
B) F-43m, 76.0 Å³ per formula unit, relative energy 1012 meV/atom; a = 6.725 Å
   U (0.250, 0.750, 0.250): 4 Sn at 2.91 Å, 4 Ni at 2.91 Å, 12 U at 4.76 Å
   Ni (0.500, 0.500, 0.500): 4 U at 2.91 Å
   Sn (0.000, 0.000, 0.000): 4 U at 2.91 Å
C) F-43m, 73.6 Å³ per formula unit, relative energy 804 meV/atom; a = 6.651 Å
   U (0.750, 0.750, 0.250): 4 Sn at 2.88 Å, 6 Ni at 3.33 Å, 12 U at 4.70 Å
   Ni (0.250, 0.750, 0.250): 4 Sn at 2.88 Å, 6 U at 3.33 Å
   Sn (0.500, 0.000, 0.500): 4 Ni at 2.88 Å, 4 U at 2.88 Å